## Crystal structures (calculated, ±0.7 kcal/mol per atom)

LiSr2ScB4O10
Space group P2_1/c (No. 14), 72 atoms in the conventional cell
Cell: a = 12.484 Å, b = 5.211 Å, c = 13.750 Å, β = 117.89 °
Sr ×4; neighbours 8 O at 2.49–3.17 Å
Sr ×4; neighbours 10 O at 2.47–3.31 Å
Li ×4; neighbours 5 O at 1.97–2.18 Å
Sc ×4; neighbours 6 O at 2.08–2.11 Å
B ×4; neighbours 3 O at 1.34–1.43 Å
B ×4; neighbours 3 O at 1.34–1.43 Å
B ×4; neighbours 3 O at 1.36–1.41 Å
B ×4; neighbours 3 O at 1.36–1.40 Å
O ×4; neighbours 1 B at 1.34 Å, 1 Li at 1.97 Å, 3 Sr at 2.70–2.95 Å
O ×4; neighbours 2 B at 1.41–1.43 Å, 1 Li at 2.18 Å, 1 Sr at 3.05 Å
O ×4; neighbours 1 B at 1.36 Å, 1 Sc at 2.08 Å, 2 Sr at 2.59–2.67 Å
O ×4; neighbours 1 B at 1.36 Å, 1 Sc at 2.11 Å, 2 Sr at 2.50–2.59 Å
O ×4; neighbours 1 B at 1.36 Å, 1 Li at 2.05 Å, 1 Sc at 2.11 Å, 1 Sr at 2.66 Å
O ×4; neighbours 1 B at 1.36 Å, 1 Sc at 2.09 Å, 3 Sr at 2.64–3.31 Å
O ×4; neighbours 1 B at 1.36 Å, 1 Sc at 2.08 Å, 1 Li at 2.12 Å, 1 Sr at 2.47 Å
O ×4; neighbours 1 B at 1.34 Å, 3 Sr at 2.49–2.60 Å
O ×4; neighbours 1 B at 1.36 Å, 1 Sc at 2.08 Å, 1 Li at 2.18 Å, 1 Sr at 2.62 Å
O ×4; neighbours 2 B at 1.40–1.43 Å, 1 Sr at 2.63 Å
Volume 197.6 Å³ per formula unit, formation energy -1300 kcal/mol

---

Li2BSeO4
Space group P2_1/c (No. 14), 32 atoms in the conventional cell
Cell: a = 7.452 Å, b = 4.942 Å, c = 10.487 Å, β = 90.30 °
Li ×4; neighbours 4 O at 1.88–2.05 Å
Li ×4; neighbours 4 O at 1.88–2.04 Å
B ×4; neighbours 3 O at 1.32–1.50 Å
Se ×4; neighbours 2 O at 1.65–1.76 Å, 1 Se at 2.53 Å
O ×4; neighbours 1 B at 1.34 Å, 3 Li at 1.91–1.96 Å
O ×4; neighbours 1 B at 1.32 Å, 2 Li at 1.88 Å
O ×4; neighbours 1 B at 1.50 Å, 1 Se at 1.76 Å, 1 Li at 1.97 Å
O ×4; neighbours 1 Se at 1.65 Å, 2 Li at 2.04 Å
Volume 96.6 Å³ per formula unit, formation energy -362 kcal/mol

* * *

## Crystal structure (±0.03 eV/atom)

Li2SnB2O6
Space group Pc (No. 7), 44 atoms in the conventional cell
Cell: a = 7.962 Å, b = 6.253 Å, c = 9.807 Å, β = 115.68 °
Li ×2 at 0.4161 0.5077 0.5091; neighbours 4 O at 1.87–2.05 Å
Li ×2 at 0.5714 0.9999 0.9817; neighbours 4 O at 1.85–2.18 Å
Li ×2 at 0.2310 0.9897 0.4203; neighbours 4 O at 1.81–2.07 Å
Li ×2 at 0.7326 0.6713 0.1503; neighbours 4 O at 1.89–2.15 Å
Sn ×2 at 0.1689 0.6993 0.1582; neighbours 6 O at 1.99–2.12 Å
Sn ×2 at 0.8098 0.2090 0.3144; neighbours 7 O at 2.02–2.35 Å
B ×2 at 0.5282 0.5896 0.8108; neighbours 3 O at 1.35–1.39 Å
B ×2 at 0.4609 0.1025 0.6993; neighbours 3 O at 1.36–1.40 Å
B ×2 at 0.9203 0.0849 0.1148; neighbours 3 O at 1.34–1.40 Å
B ×2 at 0.0792 0.5997 0.3988; neighbours 3 O at 1.32–1.41 Å
O ×2 at 0.6357 0.0467 0.7197; neighbours 1 B at 1.36 Å, 1 Sn at 2.06 Å, 2 Li at 2.15–2.18 Å
O ×2 at 0.6107 0.5540 0.7132; neighbours 1 B at 1.39 Å, 2 Li at 1.95 Å, 1 Sn at 2.08 Å
O ×2 at 0.6381 0.7233 0.9295; neighbours 1 B at 1.39 Å, 2 Li at 1.94–1.99 Å, 1 Sn at 2.16 Å
O ×2 at 0.3509 0.2142 0.5667; neighbours 1 B at 1.40 Å, 2 Li at 1.94–2.05 Å, 1 Sn at 2.08 Å
O ×2 at 0.3732 0.0750 0.7918; neighbours 1 B at 1.37 Å, 2 Li at 1.91–2.07 Å, 1 Sn at 2.12 Å
O ×2 at 0.9795 0.9435 0.0338; neighbours 1 B at 1.40 Å, 2 Sn at 2.12–2.20 Å
O ×2 at 0.2304 0.7055 0.4868; neighbours 1 B at 1.32 Å, 2 Li at 1.87–1.89 Å
O ×2 at 0.3623 0.5139 0.7963; neighbours 1 B at 1.35 Å, 1 Li at 1.94 Å, 1 Sn at 2.04 Å
O ×2 at 0.0161 0.0859 0.2712; neighbours 1 B at 1.39 Å, 1 Li at 1.81 Å, 1 Sn at 2.02 Å
O ×2 at 0.9913 0.6181 0.2423; neighbours 1 B at 1.39 Å, 1 Li at 1.89 Å, 1 Sn at 1.99 Å
O ×2 at 0.7624 0.1988 0.0605; neighbours 1 B at 1.34 Å, 1 Li at 1.85 Å, 1 Sn at 2.35 Å
O ×2 at 0.9995 0.4417 0.4552; neighbours 1 B at 1.41 Å, 2 Sn at 2.06–2.12 Å
Volume 110.0 Å³ per formula unit, formation energy −2.363 eV/atom